## Crystal structures (calculated, ±0.03 eV/atom)

### LiMoP2O8
Space group P2_12_12_1 (No. 19), 48 atoms in the conventional cell
Cell: a = 5.129 Å, b = 10.315 Å, c = 11.162 Å
Li ×4 at 0.7320 0.7504 0.9140; neighbours 3 O at 1.85–2.01 Å
Mo ×4 at 0.7274 0.0896 0.1484; neighbours 6 O at 1.66–2.12 Å
P ×4 at 0.7630 0.6456 0.1761; neighbours 4 O at 1.50–1.60 Å
P ×4 at 0.2987 0.9135 0.4639; neighbours 4 O at 1.49–1.59 Å
O ×4 at 0.2023 0.2260 0.9303; neighbours 1 P at 1.49 Å, 1 Mo at 2.10 Å
O ×4 at 0.7551 0.0503 0.7219; neighbours 1 Mo at 1.66 Å
O ×4 at 0.2670 0.0079 0.8448; neighbours 2 P at 1.59 Å
O ×4 at 0.9803 0.8215 0.7907; neighbours 1 P at 1.53 Å, 1 Li at 2.01 Å, 1 Mo at 2.12 Å
O ×4 at 0.4469 0.8322 0.7198; neighbours 1 P at 1.51 Å, 1 Mo at 2.02 Å
O ×4 at 0.8583 0.7128 0.0657; neighbours 1 P at 1.50 Å, 2 Li at 1.85–1.97 Å
O ×4 at 0.4035 0.0475 0.0562; neighbours 1 P at 1.52 Å, 1 Mo at 2.00 Å
O ×4 at 0.5661 0.9636 0.5032; neighbours 1 P at 1.53 Å, 1 Mo at 2.01 Å
Volume 147.6 Å³ per formula unit, formation energy -2.369 eV/atom

### ZnMn2S4
Space group Fd-3m (No. 227), 56 atoms in the conventional cell, origin choice 2
Cell: a = 10.095 Å
Mn ×16 at 0.5000 0.7500 0.2500; neighbours 6 S at 2.44 Å
Zn ×8 at 0.1250 0.6250 0.1250; neighbours 4 S at 2.33 Å
S ×32 at 0.2584 0.9916 0.4916; neighbours 1 Zn at 2.33 Å, 3 Mn at 2.44 Å
Volume 128.6 Å³ per formula unit, formation energy -0.849 eV/atom
Same arrangement of atoms: CuZr2S4, MgSc2Se4, ZnAl2Se4, CaCr2O4

### CsSbO3
Space group Pm-3m (No. 221), 5 atoms in the conventional cell
Cell: a = 4.089 Å
Cs ×1 at 0.5000 0.5000 0.5000; neighbours 12 O at 2.89 Å, 8 Sb at 3.54 Å
Sb ×1 at 0.0000 0.0000 0.0000; neighbours 6 O at 2.04 Å, 8 Cs at 3.54 Å
O ×3 at 0.0000 0.0000 0.5000; neighbours 2 Sb at 2.04 Å, 4 Cs at 2.89 Å
Volume 68.4 Å³ per formula unit, formation energy -1.463 eV/atom


## Crystal structures (±0.03 eV per atom)

LiMo3P3O13
Space group P2_1/m (No. 11), 40 atoms in the conventional cell
Cell: a = 7.347 Å, b = 6.523 Å, c = 10.736 Å, β = 99.70 °
Li ×2 at 0.0995 0.2500 0.1368; neighbours 5 O at 1.96–2.47 Å
Mo ×2 at 0.8557 0.7500 0.2080; neighbours 6 O at 1.88–2.11 Å
Mo ×2 at 0.2589 0.7500 0.4467; neighbours 5 O at 2.03–2.08 Å
Mo ×2 at 0.5000 0.0000 0.0000; neighbours 6 O at 2.06–2.13 Å
P ×2 at 0.7194 0.7500 0.4889; neighbours 4 O at 1.51–1.57 Å
P ×2 at 0.2400 0.7500 0.7689; neighbours 4 O at 1.50–1.58 Å
P ×2 at 0.8146 0.2500 0.8820; neighbours 4 O at 1.52–1.55 Å
O ×2 at 0.8531 0.2500 0.7443; neighbours 1 P at 1.55 Å, 2 Mo at 2.08–2.11 Å
O ×4 at 0.2393 0.0616 0.4287; neighbours 1 P at 1.51 Å, 1 Mo at 2.04 Å
O ×2 at 0.3030 0.7500 0.6431; neighbours 1 P at 1.50 Å, 1 Mo at 2.08 Å
O ×4 at 0.7177 0.0521 0.9055; neighbours 1 P at 1.52 Å, 1 Mo at 2.06 Å, 1 Li at 2.47 Å
O ×2 at 0.1416 0.2500 0.6078; neighbours 1 P at 1.57 Å, 1 Mo at 1.98 Å
O ×2 at 0.3738 0.2500 0.9006; neighbours 3 Mo at 1.88–2.08 Å
O ×2 at 0.5230 0.7500 0.4126; neighbours 1 P at 1.53 Å, 1 Mo at 2.03 Å
O ×4 at 0.1233 0.5658 0.7945; neighbours 1 P at 1.53 Å, 1 Mo at 2.07 Å, 1 Li at 2.25 Å
O ×2 at 0.0154 0.2500 0.9532; neighbours 1 P at 1.54 Å, 1 Li at 1.96 Å, 1 Mo at 2.11 Å
O ×2 at 0.5835 0.2500 0.1240; neighbours 1 P at 1.58 Å, 2 Mo at 2.13 Å
Volume 253.6 Å³ per formula unit, formation energy -43.31 eV per formula unit

LiMo2P3O12
Space group P-1 (No. 2), 36 atoms in the conventional cell
Cell: a = 8.407 Å, b = 8.491 Å, c = 8.804 Å, α = 90.83 °, β = 117.98 °, γ = 119.13 °
Li ×2 at 0.3517 0.8155 0.5788; neighbours 5 O at 1.93–2.44 Å
Mo ×2 at 0.7991 0.1395 0.9281; neighbours 6 O at 1.95–2.09 Å
Mo ×2 at 0.7964 0.6471 0.4337; neighbours 6 O at 1.95–2.07 Å
P ×2 at 0.9895 0.4587 0.7441; neighbours 4 O at 1.49–1.55 Å
P ×2 at 0.2882 0.2608 0.2438; neighbours 4 O at 1.51–1.54 Å
P ×2 at 0.7184 0.9754 0.2532; neighbours 4 O at 1.52–1.54 Å
O ×2 at 0.3590 0.1224 0.2574; neighbours 1 P at 1.54 Å, 1 Li at 1.93 Å, 1 Mo at 2.09 Å
O ×2 at 0.8239 0.4564 0.5615; neighbours 1 P at 1.55 Å, 1 Li at 1.98 Å, 1 Mo at 2.03 Å
O ×2 at 0.0776 0.6125 0.9021; neighbours 1 P at 1.49 Å, 1 Mo at 2.02 Å
O ×2 at 0.8532 0.2581 0.7497; neighbours 1 P at 1.54 Å, 1 Mo at 1.99 Å, 1 Li at 2.44 Å
O ×2 at 0.5039 0.0935 0.7806; neighbours 1 P at 1.53 Å, 1 Mo at 2.00 Å, 1 Li at 2.27 Å
O ×2 at 0.9112 0.8110 0.9483; neighbours 1 P at 1.54 Å, 1 Mo at 1.95 Å
O ×2 at 0.8235 0.5225 0.2639; neighbours 1 P at 1.54 Å, 1 Mo at 1.98 Å
O ×2 at 0.1309 0.8326 0.5962; neighbours 1 P at 1.54 Å, 1 Li at 2.00 Å, 1 Mo at 2.07 Å
O ×2 at 0.5331 0.5398 0.7188; neighbours 1 P at 1.51 Å, 1 Mo at 2.04 Å
O ×2 at 0.2162 0.2487 0.3767; neighbours 1 P at 1.53 Å, 1 Mo at 1.95 Å
O ×2 at 0.2820 0.0045 0.9186; neighbours 1 P at 1.52 Å, 1 Mo at 1.97 Å
O ×2 at 0.2183 0.1628 0.6856; neighbours 1 P at 1.52 Å, 1 Mo at 1.96 Å
Volume 230.1 Å³ per formula unit, formation energy -41.42 eV per formula unit

LiMo2P3O11
Space group C2 (No. 5), 68 atoms in the conventional cell
Cell: a = 11.608 Å, b = 8.868 Å, c = 8.870 Å, β = 115.27 °
Li ×4 at 0.1960 0.2683 0.2092; neighbours 2 O at 2.01–2.17 Å
Mo ×4 at 0.8764 0.2389 0.2035; neighbours 6 O at 2.02–2.19 Å
Mo ×4 at 0.8789 0.7569 0.7031; neighbours 6 O at 2.02–2.19 Å
P ×4 at 0.1149 0.4341 0.4652; neighbours 4 O at 1.49–1.59 Å
P ×2 at 0.0000 0.9560 0.5000; neighbours 4 O at 1.52–1.54 Å
P ×4 at 0.1140 0.5603 0.9648; neighbours 4 O at 1.49–1.60 Å
P ×2 at 0.0000 0.0401 0.0000; neighbours 4 O at 1.51–1.56 Å
O ×4 at 0.4353 0.5507 0.3432; neighbours 1 P at 1.52 Å, 1 Mo at 2.02 Å
O ×4 at 0.4398 0.4487 0.8422; neighbours 1 P at 1.51 Å, 1 Mo at 2.04 Å
O ×4 at 0.1889 0.5669 0.4523; neighbours 1 P at 1.49 Å, 1 Mo at 2.11 Å
O ×4 at 0.1893 0.3379 0.6210; neighbours 1 P at 1.54 Å, 2 Mo at 2.13–2.19 Å
O ×4 at 0.8097 0.4251 0.0366; neighbours 1 P at 1.49 Å, 1 Mo at 2.13 Å
O ×4 at 0.8136 0.6586 0.8790; neighbours 1 P at 1.55 Å, 2 Mo at 2.13–2.19 Å
O ×4 at 0.9401 0.6536 0.1902; neighbours 1 P at 1.49 Å, 1 Mo at 2.11 Å
O ×4 at 0.8953 0.1489 0.0011; neighbours 1 P at 1.56 Å, 1 Li at 2.01 Å, 1 Mo at 2.06 Å
O ×2 at 0.0000 0.4922 0.0000; neighbours 2 P at 1.60 Å
O ×4 at 0.9368 0.3354 0.6895; neighbours 1 P at 1.52 Å, 1 Mo at 2.14 Å, 1 Li at 2.17 Å
O ×4 at 0.8958 0.8522 0.5066; neighbours 1 P at 1.54 Å, 1 Mo at 2.02 Å
O ×2 at 0.0000 0.4963 0.5000; neighbours 2 P at 1.59 Å
Volume 206.4 Å³ per formula unit, formation energy -38.16 eV per formula unit

LiMo3P3O16
Space group P-1 (No. 2), 46 atoms in the conventional cell
Cell: a = 6.348 Å, b = 7.730 Å, c = 12.432 Å, α = 80.48 °, β = 77.00 °, γ = 81.18 °
Li ×2 at 0.5862 0.3277 0.3279; neighbours 4 O at 2.04–2.23 Å
Mo ×2 at 0.9678 0.8076 0.8460; neighbours 5 O at 1.67–2.01 Å
Mo ×2 at 0.5911 0.2618 0.8402; neighbours 6 O at 1.66–2.37 Å
Mo ×2 at 0.7962 0.7917 0.4735; neighbours 6 O at 1.67–2.18 Å
P ×2 at 0.9435 0.5145 0.6876; neighbours 4 O at 1.52–1.56 Å
P ×2 at 0.6867 0.1638 0.5710; neighbours 4 O at 1.51–1.54 Å
P ×2 at 0.4441 0.8470 0.8865; neighbours 4 O at 1.52–1.55 Å
O ×2 at 0.6124 0.2296 0.6831; neighbours 1 P at 1.51 Å, 1 Mo at 1.98 Å
O ×2 at 0.8481 0.3939 0.7923; neighbours 1 P at 1.53 Å, 1 Mo at 1.98 Å
O ×2 at 0.4363 0.0447 0.8857; neighbours 1 P at 1.52 Å, 1 Mo at 2.01 Å
O ×2 at 0.6331 0.2445 0.9965; neighbours 1 P at 1.52 Å, 1 Mo at 2.00 Å
O ×2 at 0.3893 0.4257 0.8443; neighbours 1 Mo at 1.66 Å
O ×2 at 0.6725 0.7643 0.8349; neighbours 1 P at 1.53 Å, 1 Mo at 1.99 Å
O ×2 at 0.1976 0.0436 0.6317; neighbours 1 Mo at 1.67 Å
O ×2 at 0.9006 0.2296 0.5083; neighbours 1 P at 1.52 Å, 1 Mo at 1.97 Å
O ×2 at 0.5244 0.2442 0.4952; neighbours 1 P at 1.54 Å, 1 Mo at 2.04 Å, 1 Li at 2.04 Å
O ×2 at 0.2940 0.0374 0.4102; neighbours 1 P at 1.52 Å, 1 Mo at 2.05 Å
O ×2 at 0.1297 0.4134 0.6129; neighbours 1 P at 1.53 Å, 1 Mo at 2.00 Å
O ×2 at 0.2359 0.3941 0.3728; neighbours 1 P at 1.52 Å, 1 Li at 2.17 Å, 1 Mo at 2.18 Å
O ×2 at 0.0560 0.2739 0.0195; neighbours 1 Mo at 1.67 Å
O ×2 at 0.9414 0.3496 0.2731; neighbours 1 P at 1.56 Å, 1 Mo at 2.00 Å, 1 Li at 2.23 Å
O ×2 at 0.7074 0.1896 0.1871; neighbours 1 P at 1.55 Å, 1 Mo at 2.01 Å, 1 Li at 2.13 Å
O ×2 at 0.1176 0.9701 0.1592; neighbours 2 Mo at 1.72–2.37 Å
Volume 291.0 Å³ per formula unit, formation energy -51.93 eV per formula unit

LiMo2P3O13
Space group C2/c (No. 15), 76 atoms in the conventional cell
Cell: a = 10.229 Å, b = 14.994 Å, c = 8.370 Å, β = 123.10 °
Li ×4 at 0.5000 0.6852 0.2500; neighbours 4 O at 2.01–2.14 Å
Mo ×8 at 0.2484 0.9095 0.6650; neighbours 6 O at 1.65–2.34 Å
P ×8 at 0.5447 0.7841 0.9412; neighbours 4 O at 1.50–1.60 Å
P ×4 at 0.0000 0.9973 0.7500; neighbours 4 O at 1.51–1.54 Å
O ×8 at 0.8999 0.6641 0.3955; neighbours 1 P at 1.52 Å, 1 Mo at 2.02 Å
O ×8 at 0.5524 0.5558 0.9219; neighbours 1 P at 1.51 Å, 1 Mo at 1.99 Å
O ×8 at 0.1787 0.6534 0.4854; neighbours 1 P at 1.53 Å, 1 Mo at 2.01 Å
O ×8 at 0.5901 0.7164 0.0950; neighbours 1 P at 1.50 Å, 1 Li at 2.01 Å, 1 Mo at 2.34 Å
O ×4 at 0.5000 0.7326 0.7500; neighbours 2 P at 1.60 Å
O ×8 at 0.8468 0.5039 0.7172; neighbours 1 Mo at 1.65 Å
O ×8 at 0.8665 0.9331 0.7068; neighbours 1 P at 1.54 Å, 1 Mo at 2.01 Å, 1 Li at 2.14 Å
Volume 268.9 Å³ per formula unit, formation energy -43.94 eV per formula unit

Li2MoP2O8
Space group P2_1 (No. 4), 52 atoms in the conventional cell
Cell: a = 4.849 Å, b = 17.044 Å, c = 7.607 Å, β = 99.39 °
Li ×2 at 0.8482 0.6160 0.8280; neighbours 4 O at 1.84–2.06 Å
Li ×2 at 0.2496 0.6589 0.5947; neighbours 4 O at 1.81–2.20 Å
Li ×2 at 0.1564 0.9126 0.3614; neighbours 4 O at 1.83–2.11 Å
Li ×2 at 0.4566 0.3757 0.8712; neighbours 4 O at 1.83–2.02 Å
Mo ×2 at 0.9404 0.6341 0.2204; neighbours 6 O at 1.95–2.08 Å
Mo ×2 at 0.5334 0.3723 0.2650; neighbours 6 O at 1.96–2.08 Å
P ×2 at 0.8904 0.7967 0.4836; neighbours 4 O at 1.50–1.56 Å
P ×2 at 0.6324 0.2109 0.0225; neighbours 4 O at 1.50–1.55 Å
P ×2 at 0.5035 0.5484 0.4472; neighbours 4 O at 1.49–1.56 Å
P ×2 at 0.9721 0.4589 0.0407; neighbours 4 O at 1.50–1.56 Å
O ×2 at 0.9015 0.7105 0.4286; neighbours 1 P at 1.53 Å, 1 Mo at 2.08 Å, 1 Li at 2.13 Å
O ×2 at 0.7650 0.2030 0.8507; neighbours 1 P at 1.55 Å, 1 Mo at 1.99 Å
O ×2 at 0.4067 0.7984 0.9423; neighbours 1 P at 1.53 Å, 1 Li at 1.97 Å, 1 Mo at 2.08 Å
O ×2 at 0.9988 0.5488 0.0392; neighbours 1 P at 1.54 Å, 1 Li at 2.01 Å, 1 Mo at 2.05 Å
O ×2 at 0.6289 0.5737 0.2834; neighbours 1 P at 1.53 Å, 1 Mo at 1.95 Å
O ×2 at 0.8023 0.4312 0.8697; neighbours 1 P at 1.50 Å, 2 Li at 1.83–1.93 Å
O ×2 at 0.1928 0.5769 0.4112; neighbours 1 P at 1.56 Å, 1 Li at 1.96 Å, 1 Mo at 1.99 Å
O ×2 at 0.3710 0.0866 0.3818; neighbours 1 P at 1.49 Å, 2 Li at 1.84–2.20 Å
O ×2 at 0.3338 0.1751 0.9847; neighbours 1 P at 1.55 Å, 1 Mo at 2.00 Å, 1 Li at 2.06 Å
O ×2 at 0.7742 0.8515 0.3363; neighbours 1 P at 1.50 Å, 2 Li at 1.83–2.11 Å
O ×2 at 0.7993 0.3219 0.4576; neighbours 1 P at 1.56 Å, 1 Mo at 1.98 Å, 1 Li at 2.06 Å
O ×2 at 0.1530 0.9341 0.7949; neighbours 1 P at 1.54 Å, 1 Mo at 1.96 Å
O ×2 at 0.7280 0.9232 0.9335; neighbours 1 P at 1.56 Å, 1 Mo at 2.00 Å, 1 Li at 2.02 Å
O ×2 at 0.1935 0.6709 0.8223; neighbours 1 P at 1.50 Å, 2 Li at 1.81–1.92 Å
O ×2 at 0.5169 0.4584 0.4578; neighbours 1 P at 1.54 Å, 1 Li at 2.07 Å, 1 Mo at 2.08 Å
O ×2 at 0.7459 0.8020 0.6507; neighbours 1 P at 1.55 Å, 1 Mo at 1.99 Å
Volume 155.1 Å³ per formula unit, formation energy -31.22 eV per formula unit

LiMoP2O7
Space group P-1 (No. 2), 22 atoms in the conventional cell
Cell: a = 6.402 Å, b = 6.453 Å, c = 6.622 Å, α = 81.20 °, β = 65.82 °, γ = 82.18 °
Li ×2 at 0.7038 0.9943 0.8137; neighbours 4 O at 1.90–2.27 Å
Mo ×2 at 0.9199 0.3844 0.1844; neighbours 6 O at 2.06–2.13 Å, 1 Mo at 2.55 Å
P ×2 at 0.7746 0.8927 0.2447; neighbours 4 O at 1.48–1.57 Å
P ×2 at 0.6465 0.6024 0.6571; neighbours 4 O at 1.50–1.61 Å
O ×2 at 0.2252 0.3118 0.2297; neighbours 1 P at 1.52 Å, 1 Li at 2.00 Å, 1 Mo at 2.08 Å
O ×2 at 0.6239 0.9731 0.1251; neighbours 1 P at 1.48 Å, 2 Li at 1.90–1.95 Å
O ×2 at 0.9122 0.0536 0.2706; neighbours 1 P at 1.52 Å, 1 Mo at 2.13 Å, 1 Li at 2.27 Å
O ×2 at 0.3832 0.2048 0.5164; neighbours 2 P at 1.57–1.61 Å
O ×2 at 0.0493 0.2942 0.8600; neighbours 1 P at 1.57 Å, 2 Mo at 2.08–2.11 Å
O ×2 at 0.5950 0.4375 0.1857; neighbours 1 P at 1.50 Å, 1 Mo at 2.06 Å
O ×2 at 0.7760 0.4204 0.5247; neighbours 1 P at 1.51 Å, 1 Mo at 2.09 Å
Volume 122.9 Å³ per formula unit, formation energy -26.09 eV per formula unit

Li2MoP4O13
Space group P-1 (No. 2), 40 atoms in the conventional cell
Cell: a = 5.247 Å, b = 7.991 Å, c = 12.735 Å, α = 97.08 °, β = 95.39 °, γ = 99.55 °
Li ×2 at 0.9196 0.3277 0.9844; neighbours 3 O at 1.83–1.98 Å
Li ×2 at 0.2482 0.4995 0.4947; neighbours 4 O at 1.89–1.97 Å
Mo ×2 at 0.4543 0.0882 0.7423; neighbours 6 O at 1.96–2.08 Å
P ×2 at 0.0756 0.0805 0.1476; neighbours 4 O at 1.46–1.63 Å
P ×2 at 0.4560 0.2993 0.3011; neighbours 4 O at 1.48–1.60 Å
P ×2 at 0.0140 0.7470 0.3654; neighbours 4 O at 1.48–1.61 Å
P ×2 at 0.2996 0.4550 0.8295; neighbours 4 O at 1.48–1.58 Å
O ×2 at 0.8022 0.5145 0.0670; neighbours 1 P at 1.48 Å, 2 Li at 1.94–1.98 Å
O ×2 at 0.1665 0.2192 0.2554; neighbours 2 P at 1.57–1.63 Å
O ×2 at 0.7241 0.0408 0.8510; neighbours 1 P at 1.54 Å, 1 Mo at 2.00 Å
O ×2 at 0.9359 0.8238 0.9432; neighbours 1 P at 1.46 Å, 1 Li at 1.83 Å
O ×2 at 0.7256 0.1491 0.6488; neighbours 1 P at 1.52 Å, 1 Mo at 1.98 Å
O ×2 at 0.5347 0.5573 0.6125; neighbours 1 P at 1.48 Å, 2 Li at 1.92–1.97 Å
O ×2 at 0.9413 0.6109 0.2580; neighbours 2 P at 1.58–1.61 Å
O ×2 at 0.8180 0.9778 0.1678; neighbours 1 P at 1.52 Å, 1 Mo at 1.96 Å
O ×2 at 0.4964 0.3384 0.8182; neighbours 1 P at 1.51 Å, 1 Mo at 2.08 Å
O ×2 at 0.0226 0.6501 0.4571; neighbours 1 P at 1.48 Å, 2 Li at 1.89 Å
O ×2 at 0.4222 0.6357 0.8001; neighbours 2 P at 1.58 Å
O ×2 at 0.4039 0.8409 0.6706; neighbours 1 P at 1.50 Å, 1 Mo at 2.04 Å
O ×2 at 0.8071 0.8605 0.3655; neighbours 1 P at 1.53 Å, 1 Mo at 1.98 Å
Volume 259.5 Å³ per formula unit, formation energy -48.26 eV per formula unit